Crystal structures (calculated, ±0.05 eV per atom)

### Ce3Sn
Space group R-3m (No. 166), 12 atoms in the conventional cell
Cell: a = 3.533 Å, c = 33.169 Å
Ce ×6 at 0.0000 0.0000 0.7538; neighbours 3 Sn at 3.33 Å, 12 Ce at 3.53–5.00 Å
Ce ×3 at 0.3333 0.6667 0.6667; neighbours 18 Ce at 3.53–5.00 Å
Sn ×3 at 0.6667 0.3333 0.8333; neighbours 6 Ce at 3.33 Å
Volume 119.6 Å³ per formula unit, formation energy -1.07 eV per formula unit

---

### Ce2Sn3
Space group P-1 (No. 2), 20 atoms in the conventional cell
Cell: a = 6.406 Å, b = 8.466 Å, c = 11.134 Å, α = 107.04 °, β = 96.94 °, γ = 99.93 °
Ce ×2 at 0.3298 0.0334 0.7452; neighbours 9 Sn at 3.22–3.79 Å, 8 Ce at 3.95–4.85 Å
Ce ×2 at 0.9560 0.2505 0.0530; neighbours 10 Sn at 3.22–3.74 Å, 9 Ce at 4.10–4.80 Å
Ce ×2 at 0.5611 0.4284 0.3367; neighbours 9 Sn at 3.20–3.56 Å, 8 Ce at 3.71–4.85 Å
Ce ×2 at 0.1316 0.7537 0.3825; neighbours 8 Sn at 3.13–3.58 Å, 9 Ce at 3.96–4.92 Å
Sn ×2 at 0.0501 0.3520 0.3794; neighbours 3 Sn at 3.01–3.31 Å, 7 Ce at 3.31–3.56 Å
Sn ×2 at 0.3487 0.1682 0.4991; neighbours 2 Sn at 2.93–3.08 Å, 7 Ce at 3.27–3.79 Å
Sn ×2 at 0.4365 0.1665 0.0524; neighbours 2 Sn at 2.98–3.01 Å, 6 Ce at 3.20–3.74 Å
Sn ×2 at 0.3272 0.5973 0.1376; neighbours 2 Sn at 2.90–2.92 Å, 5 Ce at 3.17–3.32 Å
Sn ×2 at 0.2217 0.4068 0.8648; neighbours 2 Sn at 2.90–2.92 Å, 5 Ce at 3.13–3.29 Å
Sn ×2 at 0.1780 0.0395 0.2240; neighbours 3 Sn at 2.93–3.01 Å, 6 Ce at 3.24–3.53 Å
Volume 139.8 Å³ per formula unit, formation energy -4.20 eV per formula unit